## Relaxed crystal structures (calculated, machine-learned potential, ±5 kJ/mol per atom)

### NiW2O8
Space group P2/c (No. 13), 22 atoms in the conventional cell
Cell: a = 4.941 Å, b = 5.785 Å, c = 10.406 Å, β = 118.15 °
Ni ×2 at 0.5000 0.6544 0.7500; neighbours 6 O at 1.97–2.06 Å
W ×4 at 0.7272 0.8185 0.4948; neighbours 6 O at 1.74–2.24 Å
O ×4 at 0.9478 0.6664 0.8755; neighbours 1 W at 1.77 Å, 1 Ni at 1.97 Å
O ×4 at 0.4778 0.1054 0.3911; neighbours 2 W at 1.94–2.04 Å, 1 Ni at 2.06 Å
O ×4 at 0.4923 0.3946 0.8773; neighbours 1 W at 1.74 Å, 1 Ni at 2.02 Å
O ×4 at 0.9639 0.1164 0.8888; neighbours 2 W at 1.99–2.24 Å
Volume 131.1 Å³ per formula unit, formation energy -1656 kJ/mol

---

### Ni2Cr2H64N13Cl11O12
Space group Fd-3 (No. 203), 832 atoms in the conventional cell, origin choice 2
Cell: a = 20.284 Å
Cr ×16 at 0.0000 0.2500 0.2500
Ni ×16 at 0.5000 0.2500 0.2500
H ×96 at 0.8788 0.4860 0.4560
H ×96 at 0.8806 0.4649 0.5338
H ×96 at 0.8765 0.5427 0.5126
H ×96 at 0.0900 0.0714 0.4319
H ×96 at 0.6268 0.5359 0.4896
H ×32 at 0.6542 0.5958 0.5958
N ×96 at 0.8977 0.4989 0.5006
N ×8 at 0.6250 0.6250 0.6250
Cl ×32 at 0.7250 0.5250 0.5250
Cl ×48 at 0.9016 0.1250 0.1250
Cl ×8 at 0.6250 0.1250 0.6250
O ×96 at 0.5834 0.5490 0.4737
Volume 1043.2 Å³ per formula unit, formation energy -8078 kJ/mol

---

### Li7Co3Mn2O12
Space group Pm (No. 6), 24 atoms in the conventional cell
Cell: a = 4.886 Å, b = 2.815 Å, c = 14.170 Å, β = 90.69 °
Li ×1 at 0.0023 0.5000 0.5121; neighbours 6 O at 1.98–2.19 Å
Li ×1 at 0.8408 0.0000 0.8378; neighbours 6 O at 1.95–2.18 Å
Li ×1 at 0.6426 0.5000 0.1396; neighbours 6 O at 1.85–2.45 Å
Li ×1 at 0.3577 0.5000 0.8449; neighbours 6 O at 1.95–2.29 Å
Li ×1 at 0.1705 0.0000 0.1497; neighbours 6 O at 1.86–2.34 Å
Li ×1 at 0.4965 0.0000 0.5112; neighbours 6 O at 1.99–2.18 Å
Li ×1 at 0.4950 0.0000 0.9986; neighbours 6 O at 1.96–2.06 Å
Mn ×1 at 0.0015 0.5000 0.9975; neighbours 6 O at 1.85–1.94 Å, 2 Mn at 2.81 Å
Mn ×1 at 0.8268 0.0000 0.3351; neighbours 6 O at 1.89–1.93 Å, 2 Mn at 2.81 Å
Co ×1 at 0.6713 0.5000 0.6673; neighbours 6 O at 1.90–1.93 Å
Co ×1 at 0.3276 0.5000 0.3362; neighbours 6 O at 1.91–1.93 Å
Co ×1 at 0.1714 0.0000 0.6672; neighbours 6 O at 1.90–1.94 Å
O ×1 at 0.0075 0.5000 0.7361; neighbours 3 Co at 1.90 Å, 3 Li at 2.18–2.29 Å
O ×1 at 0.8441 0.0000 0.0739; neighbours 4 Li at 1.91–2.00 Å, 2 Mn at 1.94 Å
O ×1 at 0.6639 0.5000 0.4094; neighbours 1 Co at 1.93 Å, 2 Mn at 1.93 Å, 3 Li at 2.18 Å
O ×1 at 0.3063 0.5000 0.0781; neighbours 5 Li at 1.85–2.03 Å, 1 Mn at 1.87 Å
O ×1 at 0.1612 0.0000 0.4083; neighbours 1 Mn at 1.92 Å, 2 Co at 1.93 Å, 3 Li at 2.18 Å
O ×1 at 0.5062 0.0000 0.7370; neighbours 3 Co at 1.90 Å, 3 Li at 2.16–2.21 Å
O ×1 at 0.9911 0.5000 0.2652; neighbours 2 Mn at 1.90 Å, 1 Co at 1.92 Å, 3 Li at 2.34–2.45 Å
O ×1 at 0.8352 0.0000 0.5933; neighbours 3 Co at 1.93 Å, 3 Li at 2.00 Å
O ×1 at 0.6956 0.5000 0.9189; neighbours 1 Mn at 1.85 Å, 5 Li at 1.95–2.06 Å
O ×1 at 0.3360 0.5000 0.5933; neighbours 3 Co at 1.93 Å, 3 Li at 1.98 Å
O ×1 at 0.1557 0.0000 0.9233; neighbours 2 Mn at 1.92 Å, 4 Li at 1.95–2.05 Å
O ×1 at 0.4932 0.0000 0.2659; neighbours 1 Mn at 1.89 Å, 2 Co at 1.91 Å, 3 Li at 2.27–2.40 Å
Volume 194.9 Å³ per formula unit, formation energy -4422 kJ/mol